Crystal structure (calculated, machine-learned potential, ±0.05 eV per atom)

Li3Ba2NbN4
Space group C2/c (No. 15), 40 atoms in the conventional cell
Cell: a = 11.214 Å, b = 5.629 Å, c = 11.006 Å, β = 118.96 °
Ba ×8; neighbours 8 N at 2.78–3.37 Å
Li ×8; neighbours 3 N at 1.99–2.11 Å
Li ×4; neighbours 4 N at 2.23–2.35 Å
Nb ×4; neighbours 4 N at 1.95 Å
N ×8; neighbours 1 Nb at 1.95 Å, 3 Li at 1.99–2.35 Å, 4 Ba at 2.87–3.37 Å
N ×8; neighbours 1 Nb at 1.96 Å, 2 Li at 2.11–2.23 Å, 4 Ba at 2.78–3.35 Å
Volume 152.0 Å³ per formula unit, formation energy -9.01 eV per formula unit

* * *

Crystal structures

LiBa2ReN4
Space group P2_1/m (No. 11), 16 atoms in the conventional cell
Cell: a = 6.496 Å, b = 5.965 Å, c = 7.374 Å, β = 108.89 °
Ba ×2 at 0.7620 0.2500 0.9442
Ba ×2 at 0.3025 0.7500 0.5750
Li ×2 at 0.8418 0.7500 0.6448
Re ×2 at 0.2069 0.2500 0.7875
N ×4 at 0.9700 0.5067 0.2633
N ×2 at 0.6190 0.7500 0.3684
N ×2 at 0.6290 0.7500 0.9616
Volume 135.2 Å³ per formula unit, formation energy -6.61 eV per formula unit

Li3Ba2TaN4
Space group C2/c (No. 15), 40 atoms in the conventional cell
Cell: a = 11.214 Å, b = 5.641 Å, c = 11.013 Å, β = 118.89 °
Ba ×8 at 0.8480 0.2162 0.8888
Li ×4 at 0.5000 0.8822 0.7500
Li ×8 at 0.8228 0.7059 0.9570
Ta ×4 at 0.5000 0.3622 0.7500
N ×8 at 0.6381 0.4302 0.3880
N ×8 at 0.5780 0.1597 0.6618
Volume 152.5 Å³ per formula unit, formation energy -9.53 eV per formula unit

NaLiBa2
Space group Fm-3m (No. 225), 16 atoms in the conventional cell
Cell: a = 9.076 Å
Ba ×8 at 0.7500 0.7500 0.2500
Na ×4 at 0.0000 0.5000 0.0000
Li ×4 at 0.0000 0.5000 0.5000
Volume 186.9 Å³ per formula unit, formation energy 0.08 eV per formula unit
Same arrangement of atoms: Y2CuZn

LiBa8Nb7O24
Space group P3m1 (No. 156), 40 atoms in the conventional cell
Cell: a = 5.809 Å, c = 18.878 Å
Ba ×1 at 0.6667 0.3333 0.1327
Ba ×1 at 0.6667 0.3333 0.7491
Ba ×1 at 0.3333 0.6667 0.9977
Ba ×1 at 0.6667 0.3333 0.3656
Ba ×1 at 0.3333 0.6667 0.5015
Ba ×1 at 0.0000 0.0000 0.2497
Ba ×1 at 0.0000 0.0000 0.8552
Ba ×1 at 0.0000 0.0000 0.6315
Li ×1 at 0.3333 0.6667 0.8332
Nb ×1 at 0.6667 0.3333 0.5594
Nb ×1 at 0.3333 0.6667 0.1841
Nb ×1 at 0.3333 0.6667 0.3178
Nb ×1 at 0.3333 0.6667 0.6905
Nb ×1 at 0.6667 0.3333 0.9331
Nb ×1 at 0.0000 0.0000 0.0599
Nb ×1 at 0.0000 0.0000 0.4389
O ×3 at 0.4958 0.5042 0.2491
O ×3 at 0.3317 0.1658 0.0049
O ×3 at 0.3355 0.1677 0.4989
O ×3 at 0.5011 0.4989 0.6208
O ×3 at 0.5066 0.4934 0.8825
O ×3 at 0.6513 0.8257 0.7434
O ×3 at 0.6745 0.8372 0.1241
O ×3 at 0.6713 0.8357 0.3762
Volume 551.7 Å³ per formula unit, formation energy -125.57 eV per formula unit
Same arrangement of atoms: LiBa8Ta7O24

LiBa4Nb3O12
Space group P6_3mc (No. 186), 40 atoms in the conventional cell
Cell: a = 5.768 Å, c = 19.005 Å
Ba ×2 at 0.3333 0.6667 0.7499
Ba ×2 at 0.3333 0.6667 0.3711
Ba ×2 at 0.3333 0.6667 0.1429
Ba ×2 at 0.0000 0.0000 0.0012
Li ×2 at 0.0000 0.0000 0.6656
Nb ×2 at 0.3333 0.6667 0.9397
Nb ×2 at 0.3333 0.6667 0.5678
Nb ×2 at 0.0000 0.0000 0.3080
O ×6 at 0.6803 0.8401 0.2569
O ×6 at 0.8306 0.6611 0.3786
O ×6 at 0.8271 0.6543 0.1187
O ×6 at 0.5014 0.0028 0.4971
Volume 273.8 Å³ per formula unit, formation energy -63.67 eV per formula unit
Same arrangement of atoms: LiBa4Ta3O12

LiBa4Nb3O12
Space group Pnma (No. 62), 80 atoms in the conventional cell
Cell: a = 18.974 Å, b = 5.768 Å, c = 10.013 Å
Ba ×4 at 0.6316 0.2500 0.0739
Ba ×4 at 0.2515 0.2500 0.0845
Ba ×4 at 0.5008 0.2500 0.7517
Ba ×4 at 0.8624 0.2500 0.0926
Li ×4 at 0.6665 0.2500 0.7512
Nb ×4 at 0.0644 0.2500 0.0805
Nb ×4 at 0.8091 0.2500 0.7480
Nb ×4 at 0.4364 0.2500 0.0868
O ×4 at 0.8807 0.2500 0.5855
O ×4 at 0.4990 0.2500 0.2483
O ×4 at 0.1207 0.2500 0.9273
O ×4 at 0.7597 0.2500 0.9098
O ×8 at 0.2578 0.4904 0.8296
O ×8 at 0.1187 0.4959 0.1670
O ×8 at 0.3791 0.4881 0.1598
O ×4 at 0.5000 0.5000 0.0000
O ×4 at 0.0000 0.5000 0.0000
Volume 274.0 Å³ per formula unit, formation energy -63.66 eV per formula unit